Crystal structures (calculated, ±0.05 eV per atom)

Li2CrP2O8
Space group Cc (No. 9), 52 atoms in the conventional cell
Cell: a = 8.773 Å, b = 4.524 Å, c = 13.818 Å, β = 95.25 °
Li ×4 at 0.0308 0.8901 0.7160; neighbours 4 O at 1.90–2.17 Å
Li ×4 at 0.3388 0.9703 0.8359; neighbours 4 O at 1.87–2.16 Å
Cr ×4 at 0.4933 0.4867 0.5044; neighbours 6 O at 1.80–2.05 Å
P ×4 at 0.1609 0.4999 0.8933; neighbours 4 O at 1.49–1.56 Å
P ×4 at 0.3315 0.0399 0.1156; neighbours 4 O at 1.50–1.56 Å
O ×4 at 0.3177 0.6425 0.4246; neighbours 1 P at 1.54 Å, 1 Cr at 1.94 Å, 1 Li at 2.16 Å
O ×4 at 0.4336 0.6798 0.6168; neighbours 1 P at 1.55 Å, 1 Cr at 1.90 Å, 1 Li at 2.03 Å
O ×4 at 0.0418 0.7522 0.3841; neighbours 1 P at 1.54 Å, 1 Cr at 2.05 Å, 1 Li at 2.10 Å
O ×4 at 0.1713 0.6862 0.8049; neighbours 1 P at 1.49 Å, 2 Li at 1.90–1.97 Å
O ×4 at 0.1086 0.7023 0.9757; neighbours 1 P at 1.56 Å, 1 Cr at 1.80 Å
O ×4 at 0.1648 0.8584 0.5918; neighbours 1 P at 1.54 Å, 1 Cr at 1.93 Å, 1 Li at 2.17 Å
O ×4 at 0.3818 0.8422 0.0320; neighbours 1 P at 1.56 Å, 1 Cr at 1.84 Å
O ×4 at 0.3570 0.1168 0.7111; neighbours 1 P at 1.50 Å, 2 Li at 1.87–1.96 Å
Volume 136.5 Å³ per formula unit, formation energy -31.33 eV per formula unit

Zr2TcCu
Space group Fm-3m (No. 225), 16 atoms in the conventional cell
Cell: a = 6.525 Å
Zr ×8 at 0.7500 0.2500 0.2500; neighbours 4 Tc at 2.83 Å, 4 Cu at 2.83 Å, 6 Zr at 3.26 Å
Cu ×4 at 0.5000 0.5000 0.0000; neighbours 8 Zr at 2.83 Å, 6 Tc at 3.26 Å
Tc ×4 at 0.0000 0.5000 0.0000; neighbours 8 Zr at 2.83 Å, 6 Cu at 3.26 Å
Volume 69.5 Å³ per formula unit, formation energy -1.09 eV per formula unit

RbUSe2O8
Space group P2_1/c (No. 14), 48 atoms in the conventional cell
Cell: a = 8.337 Å, b = 10.067 Å, c = 12.086 Å, β = 126.36 °
Rb ×4 at 0.1588 0.4237 0.7884; neighbours 10 O at 2.96–3.50 Å
U ×4 at 0.6919 0.2107 0.3694; neighbours 7 O at 1.79–2.46 Å
Se ×4 at 0.3521 0.0364 0.0050; neighbours 3 O at 1.61–1.64 Å, 1 Se at 2.64 Å
Se ×4 at 0.7899 0.8761 0.3904; neighbours 3 O at 1.68–1.71 Å
O ×4 at 0.2015 0.1428 0.8902; neighbours 1 Se at 1.61 Å, 2 Rb at 3.02–3.29 Å
O ×4 at 0.4376 0.0899 0.1582; neighbours 1 Se at 1.63 Å, 1 U at 2.46 Å, 1 Rb at 3.50 Å
O ×4 at 0.8375 0.0263 0.3490; neighbours 1 Se at 1.71 Å, 1 U at 2.31 Å, 1 Rb at 3.21 Å
O ×4 at 0.6066 0.8165 0.2335; neighbours 1 Se at 1.69 Å, 1 U at 2.28 Å, 1 Rb at 3.22 Å
O ×4 at 0.0160 0.2151 0.5733; neighbours 1 Se at 1.68 Å, 1 U at 2.34 Å, 1 Rb at 2.99 Å
O ×4 at 0.7582 0.3923 0.5253; neighbours 1 Se at 1.64 Å, 1 U at 2.44 Å, 1 Rb at 2.96 Å
O ×4 at 0.6165 0.1052 0.4512; neighbours 1 U at 1.80 Å, 2 Rb at 3.10–3.12 Å
O ×4 at 0.7585 0.3114 0.2805; neighbours 1 U at 1.79 Å, 1 Rb at 2.99 Å
Volume 204.2 Å³ per formula unit, formation energy -22.03 eV per formula unit

NaNiLaCeO6
Space group F-43m (No. 216), 40 atoms in the conventional cell
Cell: a = 7.968 Å
Na ×4 at 0.5000 0.5000 0.5000; neighbours 12 O at 2.82 Å
La ×4 at 0.0000 0.0000 0.0000; neighbours 12 O at 2.82 Å
Ce ×4 at 0.7500 0.2500 0.7500; neighbours 6 O at 2.14 Å
Ni ×4 at 0.7500 0.2500 0.2500; neighbours 6 O at 1.84 Å
O ×24 at 0.7500 0.4812 0.2500; neighbours 1 Ni at 1.84 Å, 1 Ce at 2.14 Å, 2 La at 2.82 Å, 2 Na at 2.82 Å
Volume 126.5 Å³ per formula unit, formation energy -24.51 eV per formula unit

---

Crystal structure (±1.2 kcal/mol per atom)

Cu2H10C6N4S3
Space group P2_1/c (No. 14), 100 atoms in the conventional cell
Cell: a = 5.764 Å, b = 30.033 Å, c = 7.388 Å, β = 112.88 °
Cu ×4 at 0.6752 0.7130 0.4854
Cu ×4 at 0.0724 0.9606 0.9193
H ×4 at 0.3199 0.6544 0.0078
H ×4 at 0.9247 0.1377 0.7168
H ×4 at 0.2237 0.1704 0.5929
H ×4 at 0.2790 0.4080 0.1992
H ×4 at 0.9564 0.9478 0.4351
H ×4 at 0.7051 0.0973 0.5713
H ×4 at 0.7464 0.9269 0.5374
H ×4 at 0.8595 0.3914 0.8205
H ×4 at 0.9709 0.1841 0.3668
H ×4 at 0.2250 0.3491 0.8639
C ×4 at 0.7669 0.2374 0.8949
C ×4 at 0.4807 0.9889 0.7750
C ×4 at 0.1089 0.3411 0.9451
C ×4 at 0.1928 0.6275 0.9321
C ×4 at 0.2877 0.3873 0.5596
C ×4 at 0.1509 0.0811 0.5545
S ×4 at 0.5103 0.7607 0.6495
S ×4 at 0.4930 0.6436 0.4711
S ×4 at 0.7231 0.0139 0.7513
N ×4 at 0.3093 0.5284 0.2939
N ×4 at 0.9732 0.3820 0.9610
N ×4 at 0.1308 0.4094 0.5780
N ×4 at 0.9648 0.2215 0.9292
Volume 294.6 Å³ per formula unit, formation energy -28 kcal/mol